Crystal structures (computed, machine-learned potential, ±0.03 eV per atom)

### MgFe6O6F6
Space group Pm (No. 6), 19 atoms in the conventional cell
Cell: a = 5.007 Å, b = 2.959 Å, c = 14.069 Å, β = 96.72 °
Mg ×1 at 0.5202 0.5000 0.6712; neighbours 2 F at 1.89–1.95 Å, 4 O at 2.06–2.12 Å
Fe ×1 at 0.0167 0.0000 0.0085; neighbours 3 O at 1.86–1.91 Å, 3 F at 2.08–2.14 Å
Fe ×1 at 0.0076 0.0000 0.3239; neighbours 2 O at 1.84–1.95 Å, 4 F at 2.00–2.11 Å
Fe ×1 at 0.0135 0.0000 0.6581; neighbours 2 O at 1.99–2.03 Å, 4 F at 2.09–2.11 Å
Fe ×1 at 0.5100 0.5000 0.1668; neighbours 4 O at 1.94–1.97 Å, 2 F at 2.10–2.19 Å
Fe ×1 at 0.5124 0.5000 0.4757; neighbours 4 O at 1.88–2.14 Å, 2 F at 2.01–2.29 Å
Fe ×1 at 0.3960 0.5000 0.8576; neighbours 3 O at 1.85–2.11 Å, 2 F at 2.04 Å
O ×1 at 0.1213 0.5000 0.9349; neighbours 3 Fe at 1.85–1.91 Å
O ×1 at 0.3589 0.0000 0.7495; neighbours 3 Fe at 2.03–2.11 Å, 2 Mg at 2.06 Å
O ×1 at 0.3138 0.0000 0.1018; neighbours 3 Fe at 1.86–1.94 Å
O ×1 at 0.3294 0.0000 0.4167; neighbours 3 Fe at 1.88–1.95 Å
O ×1 at 0.6549 0.0000 0.5796; neighbours 3 Fe at 1.99–2.14 Å, 2 Mg at 2.12 Å
O ×1 at 0.6963 0.0000 0.2396; neighbours 3 Fe at 1.84–1.97 Å
F ×1 at 0.1854 0.5000 0.2587; neighbours 3 Fe at 2.00–2.19 Å
F ×1 at 0.1954 0.5000 0.5804; neighbours 1 Mg at 1.95 Å, 3 Fe at 2.11–2.29 Å
F ×1 at 0.6381 0.0000 0.9199; neighbours 3 Fe at 2.04–2.14 Å
F ×1 at 0.8430 0.5000 0.4068; neighbours 3 Fe at 2.01–2.11 Å
F ×1 at 0.8634 0.5000 0.7426; neighbours 1 Mg at 1.89 Å, 2 Fe at 2.09 Å
F ×1 at 0.8098 0.5000 0.0743; neighbours 3 Fe at 2.08 Å
Volume 207.0 Å³ per formula unit, formation energy -40.17 eV per formula unit

### MgFe6O11F
Space group P1 (No. 1), 19 atoms in the conventional cell
Cell: a = 5.563 Å, b = 5.738 Å, c = 7.409 Å, α = 108.98 °, β = 99.67 °, γ = 108.97 °
Mg ×1 at 0.0168 0.0192 0.5040; neighbours 1 F at 1.96 Å, 5 O at 1.98–2.10 Å
Fe ×1 at 0.3286 0.5518 0.8773; neighbours 5 O at 1.82–1.92 Å
Fe ×1 at 0.6264 0.9840 0.6733; neighbours 6 O at 1.77–2.30 Å
Fe ×1 at 0.3906 0.9850 0.3172; neighbours 5 O at 1.85–2.23 Å, 1 F at 2.14 Å
Fe ×1 at 0.6871 0.4389 0.1247; neighbours 5 O at 1.88–2.00 Å
Fe ×1 at 0.9813 0.5406 0.5301; neighbours 5 O at 1.82–2.00 Å
Fe ×1 at 0.0023 0.9930 0.9873; neighbours 5 O at 1.92–2.06 Å, 1 F at 2.09 Å
O ×1 at 0.3425 0.6785 0.6724; neighbours 3 Fe at 1.87–1.94 Å
O ×1 at 0.0378 0.6799 0.3385; neighbours 3 Fe at 1.86–2.23 Å, 1 Mg at 1.99 Å
O ×1 at 0.7528 0.1638 0.9479; neighbours 3 Fe at 1.84–1.98 Å
O ×1 at 0.4198 0.1440 0.6149; neighbours 2 Fe at 1.77–2.05 Å, 1 Mg at 2.04 Å
O ×1 at 0.2364 0.8236 0.0394; neighbours 3 Fe at 1.87–1.92 Å
O ×1 at 0.6142 0.8416 0.4089; neighbours 2 Fe at 1.84 Å, 1 Mg at 2.02 Å
O ×1 at 0.9015 0.8407 0.6988; neighbours 3 Fe at 1.93–2.00 Å, 1 Mg at 2.10 Å
O ×1 at 0.6609 0.3117 0.3417; neighbours 3 Fe at 1.82–1.98 Å
O ×1 at 0.9812 0.3394 0.6839; neighbours 3 Fe at 1.87–2.30 Å, 1 Mg at 1.98 Å
O ×1 at 0.3028 0.3261 0.0080; neighbours 3 Fe at 1.84–2.03 Å
O ×1 at 0.6878 0.6897 0.9958; neighbours 3 Fe at 1.82–2.06 Å
F ×1 at 0.1007 0.1536 0.3004; neighbours 1 Mg at 1.96 Å, 2 Fe at 2.09–2.14 Å
Volume 201.4 Å³ per formula unit, formation energy -31.26 eV per formula unit

### MgFe6O10F2
Space group P1 (No. 1), 19 atoms in the conventional cell
Cell: a = 4.960 Å, b = 4.987 Å, c = 8.558 Å, α = 89.78 °, β = 89.77 °, γ = 79.83 °
Mg ×1 at 0.4742 0.0527 0.0063; neighbours 5 O at 1.92–2.19 Å, 1 F at 1.95 Å
Fe ×1 at 0.9894 0.9546 0.9958; neighbours 5 O at 1.79–2.12 Å, 1 F at 2.17 Å
Fe ×1 at 0.0116 0.0061 0.6701; neighbours 5 O at 1.94–2.16 Å, 1 F at 2.02 Å
Fe ×1 at 0.0073 0.9997 0.3377; neighbours 2 F at 1.92–2.00 Å, 4 O at 1.93–2.10 Å
Fe ×1 at 0.5680 0.5546 0.8205; neighbours 5 O at 1.86–2.11 Å
Fe ×1 at 0.5603 0.5471 0.1836; neighbours 5 O at 1.78–2.02 Å
Fe ×1 at 0.4225 0.4224 0.5074; neighbours 5 O at 1.87–2.05 Å
O ×1 at 0.7697 0.8414 0.8441; neighbours 3 Fe at 1.85–2.16 Å, 1 Mg at 2.15 Å
O ×1 at 0.7955 0.8377 0.1594; neighbours 3 Fe at 1.85–2.10 Å, 1 Mg at 2.19 Å
O ×1 at 0.7047 0.3249 0.0121; neighbours 3 Fe at 1.90–2.12 Å, 1 Mg at 1.92 Å
O ×1 at 0.6977 0.3015 0.6663; neighbours 3 Fe at 1.86–1.95 Å
O ×1 at 0.7013 0.3132 0.3320; neighbours 3 Fe at 1.78–2.05 Å
O ×1 at 0.3290 0.7021 0.0166; neighbours 3 Fe at 1.91–2.11 Å, 1 Mg at 2.01 Å
O ×1 at 0.2849 0.6739 0.6738; neighbours 3 Fe at 1.90–1.95 Å
O ×1 at 0.3092 0.6827 0.3303; neighbours 3 Fe at 1.81–2.01 Å
O ×1 at 0.1649 0.1339 0.8580; neighbours 2 Fe at 1.79–1.94 Å, 1 Mg at 1.98 Å
O ×1 at 0.1876 0.1680 0.4995; neighbours 3 Fe at 1.87–1.94 Å
F ×1 at 0.8257 0.8294 0.4995; neighbours 2 Fe at 1.92–2.02 Å
F ×1 at 0.1965 0.1679 0.1654; neighbours 1 Mg at 1.95 Å, 2 Fe at 2.00–2.17 Å
Volume 208.4 Å³ per formula unit, formation energy -32.84 eV per formula unit

### MgFe6O8F4
Space group Cm (No. 8), 38 atoms in the conventional cell
Cell: a = 8.083 Å, b = 6.390 Å, c = 8.767 Å, β = 91.60 °
Mg ×2 at 0.1987 0.5000 0.9916; neighbours 1 F at 1.87 Å, 3 O at 1.87–1.98 Å
Fe ×2 at 0.5323 0.5000 0.9828; neighbours 4 O at 1.85–2.02 Å, 2 F at 2.04–2.15 Å
Fe ×2 at 0.4876 0.5000 0.6607; neighbours 4 O at 1.84–2.19 Å, 2 F at 2.05 Å, 1 Fe at 2.66 Å
Fe ×2 at 0.4963 0.5000 0.3580; neighbours 4 O at 1.81–1.98 Å, 2 F at 2.09–2.36 Å, 1 Fe at 2.66 Å
Fe ×2 at 0.9100 0.5000 0.8354; neighbours 3 O at 1.78–2.02 Å, 2 F at 2.01 Å
Fe ×2 at 0.9338 0.5000 0.1828; neighbours 4 O at 1.88–2.08 Å, 1 F at 1.94 Å
Fe ×2 at 0.0851 0.5000 0.4814; neighbours 3 O at 1.83–1.93 Å, 2 F at 2.13 Å
O ×2 at 0.3539 0.5000 0.8370; neighbours 1 Mg at 1.87 Å, 2 Fe at 1.90 Å
O ×2 at 0.3107 0.5000 0.5006; neighbours 3 Fe at 1.83–1.98 Å
O ×4 at 0.0044 0.3125 0.0015; neighbours 1 Mg at 1.98 Å, 3 Fe at 2.02–2.08 Å
O ×4 at 0.0058 0.3035 0.3298; neighbours 3 Fe at 1.88–1.96 Å
O ×2 at 0.6897 0.5000 0.8329; neighbours 3 Fe at 1.78–2.19 Å
O ×2 at 0.6467 0.5000 0.5153; neighbours 2 Fe at 1.81–1.84 Å
F ×2 at 0.3503 0.5000 0.1568; neighbours 1 Mg at 1.87 Å, 2 Fe at 2.09–2.15 Å
F ×4 at 0.9992 0.3197 0.6681; neighbours 3 Fe at 2.01–2.13 Å
F ×2 at 0.6945 0.5000 0.1660; neighbours 3 Fe at 1.94–2.36 Å
Volume 226.3 Å³ per formula unit, formation energy -36.12 eV per formula unit